# Relaxed crystal structures (computed, ±0.04 eV per atom)

UN2O14
Space group P1 (No. 1), 34 atoms in the conventional cell
Cell: a = 6.967 Å, b = 6.981 Å, c = 12.101 Å, α = 89.30 °, β = 89.43 °, γ = 72.54 °
U ×1 at 0.8241 0.1345 0.2737; neighbours 7 O at 1.80–2.74 Å
U ×1 at 0.1349 0.8239 0.7734; neighbours 7 O at 1.80–2.74 Å
N ×1 at 0.5306 0.5005 0.3351; neighbours 3 O at 1.20–1.28 Å
N ×1 at 0.5012 0.5296 0.8350; neighbours 3 O at 1.20–1.28 Å
N ×1 at 0.2438 0.7682 0.1406; neighbours 3 O at 1.22–1.24 Å
N ×1 at 0.7677 0.2444 0.6404; neighbours 3 O at 1.22–1.24 Å
O ×1 at 0.8580 0.1055 0.4221; neighbours 1 U at 1.82 Å
O ×1 at 0.1058 0.8566 0.9219; neighbours 1 U at 1.82 Å
O ×1 at 0.7393 0.2273 0.1367; neighbours 1 U at 1.81 Å
O ×1 at 0.2276 0.7402 0.6366; neighbours 1 U at 1.81 Å
O ×1 at 0.4894 0.3345 0.3265; neighbours 1 N at 1.28 Å, 1 U at 2.41 Å
O ×1 at 0.7156 0.4861 0.3162; neighbours 1 N at 1.28 Å, 1 U at 2.40 Å
O ×1 at 0.4872 0.7142 0.8163; neighbours 1 N at 1.28 Å, 1 U at 2.40 Å
O ×1 at 0.3345 0.4891 0.8263; neighbours 1 N at 1.28 Å, 1 U at 2.42 Å
O ×1 at 0.4070 0.6560 0.3579; neighbours 1 N at 1.20 Å
O ×1 at 0.6570 0.4057 0.8576; neighbours 1 N at 1.20 Å
O ×1 at 0.0747 0.7970 0.1778; neighbours 1 N at 1.22 Å, 1 U at 2.74 Å
O ×1 at 0.3281 0.9008 0.1279; neighbours 1 N at 1.24 Å
O ×1 at 0.9007 0.3285 0.6280; neighbours 1 N at 1.24 Å
O ×1 at 0.7964 0.0755 0.6777; neighbours 1 N at 1.22 Å, 1 U at 2.74 Å
O ×1 at 0.3523 0.6003 0.1107; neighbours 1 N at 1.24 Å
O ×1 at 0.5996 0.3530 0.6102; neighbours 1 N at 1.24 Å
O ×1 at 0.6916 0.9489 0.2700; neighbours 1 U at 1.80 Å
O ×1 at 0.0561 0.1976 0.2578; neighbours 1 U at 1.81 Å
O ×1 at 0.1991 0.0549 0.7577; neighbours 1 U at 1.81 Å
O ×1 at 0.9481 0.6925 0.7695; neighbours 1 U at 1.80 Å
O ×1 at 0.6990 0.8605 0.0025; neighbours 1 O at 1.21 Å
O ×1 at 0.0961 0.2812 0.9884; neighbours 1 O at 1.21 Å
O ×1 at 0.2811 0.1002 0.4902; neighbours 1 O at 1.21 Å
O ×1 at 0.8599 0.6989 0.5024; neighbours 1 O at 1.21 Å
O ×1 at 0.4550 0.0116 0.5092; neighbours 1 O at 1.21 Å
O ×1 at 0.0090 0.6186 0.4491; neighbours 1 O at 1.21 Å
O ×1 at 0.6177 0.0092 0.9490; neighbours 1 O at 1.21 Å
O ×1 at 0.0117 0.4546 0.0097; neighbours 1 O at 1.21 Å
Volume 280.6 Å³ per formula unit, formation energy -8.80 eV per formula unit

Li8Sb7S19
Space group P1 (No. 1), 68 atoms in the conventional cell
Cell: a = 8.007 Å, b = 8.249 Å, c = 22.541 Å, α = 83.61 °, β = 86.17 °, γ = 77.67 °
Li: neighbours 4 to 5 S at 2.43–2.96 Å
Sb: neighbours 3 to 6 S at 2.39–2.92 Å
S: neighbours 0 to 3 Sb at 2.39–2.92 Å, 0 to 4 Li at 2.43–2.96 Å, 0 to 2 S at 2.04–2.07 Å
Volume 722.0 Å³ per formula unit, formation energy -21.46 eV per formula unit